## Relaxed crystal structure (calculated, ±0.7 kcal/mol per atom)

Na2PtO3
Space group Immm (No. 71), 12 atoms in the conventional cell
Cell: a = 3.116 Å, b = 4.282 Å, c = 9.790 Å
Na ×4 at 0.5000 0.0000 0.6738; neighbours 6 O at 2.18–2.45 Å
Pt ×2 at 0.5000 0.0000 0.0000; neighbours 6 O at 2.03–2.14 Å
O ×2 at 0.0000 0.0000 0.5000; neighbours 2 Pt at 2.14 Å, 4 Na at 2.31 Å
O ×4 at 0.5000 0.5000 0.6335; neighbours 2 Pt at 2.03 Å, 4 Na at 2.18–2.45 Å
Volume 65.3 Å³ per formula unit, formation energy -161 kcal/mol